# V2F9 polymorphs (calculated, machine-learned potential, ±7 meV/atom)

A) Cmc2_1, 143.4 Å³ per formula unit, energy above the lowest 0 meV/atom; a = 8.587 Å, b = 4.845 Å, c = 13.788 Å
   V: 6 F at 1.69–2.10 Å, 1 V at 2.86 Å
   F: 1 to 2 V at 1.69–2.10 Å

B) Cc, 142.9 Å³ per formula unit, energy above the lowest 0 meV/atom; a = 8.440 Å, b = 4.927 Å, c = 14.173 Å, β = 104.0 °
   V: 6 F at 1.69–2.09 Å, 1 V at 2.86 Å
   F: 1 to 2 V at 1.69–2.09 Å